Lowest-energy products of mixtures of solids, 0 K (calculated, from a machine-learned potential)

BiCl3 + YCl3: no products of lower energy found
B2S3 + 6 K ⟶ 2 B + 3 K2S   −812 ± 40 kJ/mol
3 ZrI4 + 2 Hf ⟶ 2 HfI3 + 3 ZrI2   −185 ± 30 kJ/mol
SrSe + Ca: no products of lower energy found
LaN + Ca3N2: no products of lower energy found
IrBr3 + Sc ⟶ Ir + ScBr3   −568 ± 10 kJ/mol